# Crystal structure (calculated, from a machine-learned potential, ±0.03 eV/atom)

### Na6CuO4
Space group P4_2/nmc (No. 137), 22 atoms in the conventional cell, origin choice 2
Cell: a = 7.415 Å, c = 5.266 Å
Na ×8 at 0.5383 0.0383 0.2500
Na ×4 at 0.2500 0.2500 0.1479
Cu ×2 at 0.7500 0.2500 0.7500
O ×8 at 0.2500 0.9980 0.4152
Volume 144.8 Å³ per formula unit, formation energy −1.296 eV/atom


# Average voltages against Mg, lowest structures at 0 K (±0.13 V)

| composition without Mg | step | Mg per unit of it | voltage against Mg metal (V) |
| --- | --- | --- | --- |
| CuMoO4 | CuMoO4 to MgCu2Mo2O8 | 0 to 0.5 | 2.30 |
| CuNi2O4 | CuNi2O4 to MgCu2Ni4O8 | 0 to 0.5 | 2.91 |
| CuVO4 | MgCu2V2O8 to MgCuVO4 | 0.5 to 1 | 2.53 |
| Cu2Mn3O8 | Cu2Mn3O8 to MgCu2Mn3O8 | 0 to 1 | 2.83 |


# Average voltages against Na, lowest structures at 0 K

- CuO: step CuO to NaCu2O2, Na per unit of it 0 to 0.5, voltage against Na metal 2.10 V, ± 0.12 V
- CuO: step NaCu2O2 to NaCuO, Na per unit of it 0.5 to 1, voltage against Na metal 1.85 V, ± 0.13 V
- CuO2: step NaCuO2 to Na3Cu2O4, Na per unit of it 1 to 1.5, voltage against Na metal 1.90 V, ± 0.13 V
- CuO2: step Na3Cu2O4 to Na8Cu5O10, Na per unit of it 1.5 to 1.6, voltage against Na metal 1.69 V, ± 0.3 V
- CuO2: step Na8Cu5O10 to Na5Cu3O6, Na per unit of it 1.6 to 1.67, voltage against Na metal 1.68 V, ± 0.5 V
- CuO2: step Na5Cu3O6 to Na2CuO2, Na per unit of it 1.67 to 2, voltage against Na metal 1.52 V, ± 0.16 V
- CuO2: step Na2CuO2 to Na3CuO2, Na per unit of it 2 to 3, voltage against Na metal 1.51 V, ± 0.13 V


# Cu2T2O5 (Pna2_1), T = Sm, Tb, Dy, Ho, Er, Tm and Lu (±0.7 kcal/mol per atom)

{"compound": "Cu2Sm2O5", "a (Å)": "10.904", "b (Å)": "3.604", "c (Å)": "12.573", "formation energy from the elements (kcal/mol)": "-508"}
{"compound": "Cu2Tb2O5", "a (Å)": "10.823", "b (Å)": "3.529", "c (Å)": "12.454", "formation energy from the elements (kcal/mol)": "-519"}
{"compound": "Cu2Dy2O5", "a (Å)": "10.798", "b (Å)": "3.501", "c (Å)": "12.431", "formation energy from the elements (kcal/mol)": "-523"}
{"compound": "Cu2Ho2O5", "a (Å)": "10.772", "b (Å)": "3.477", "c (Å)": "12.407", "formation energy from the elements (kcal/mol)": "-527"}
{"compound": "Cu2Er2O5", "a (Å)": "10.746", "b (Å)": "3.457", "c (Å)": "12.390", "formation energy from the elements (kcal/mol)": "-530"}
{"compound": "Cu2Tm2O5", "a (Å)": "10.717", "b (Å)": "3.436", "c (Å)": "12.358", "formation energy from the elements (kcal/mol)": "-531"}
{"compound": "Cu2Lu2O5", "a (Å)": "10.668", "b (Å)": "3.397", "c (Å)": "12.316", "formation energy from the elements (kcal/mol)": "-531"}